Crystal structure (calculated, ±0.03 eV/atom)

### Cs2LiNdF6
Space group Fm-3m (No. 225), 40 atoms in the conventional cell
Cell: a = 8.849 Å
Cs ×8 at 0.2500 0.2500 0.2500; neighbours 12 F at 3.13 Å
Li ×4 at 0.0000 0.0000 0.0000; neighbours 6 F at 2.16 Å
Nd ×4 at 0.5000 0.0000 0.0000; neighbours 6 F at 2.26 Å
F ×24 at 0.7559 0.0000 0.0000; neighbours 1 Li at 2.16 Å, 1 Nd at 2.26 Å, 4 Cs at 3.13 Å
Volume 173.2 Å³ per formula unit, formation energy -3.530 eV/atom
Same arrangement of atoms: Ba2PbUO6, Ba2DyTaO6, Cs2AgPrI6, Rb2AuIrF6


Crystal structures (±0.05 eV per atom)

### MgMoW3Te4Se2S2
Space group P1 (No. 1), 13 atoms in the conventional cell
Cell: a = 3.356 Å, b = 3.356 Å, c = 39.594 Å, α = 88.11 °, β = 89.20 °, γ = 60.02 °
Mg ×1 at 0.2147 0.5543 0.8139; neighbours 1 Se at 2.89 Å, 1 Te at 3.09 Å
Te ×1 at 0.2026 0.6131 0.6413; neighbours 3 W at 2.70 Å
Te ×1 at 0.1975 0.7408 0.3112; neighbours 3 W at 2.69 Å
Te ×1 at 0.2061 0.5746 0.7357; neighbours 3 W at 2.69 Å, 1 Mg at 3.09 Å
Te ×1 at 0.2011 0.7023 0.4056; neighbours 3 W at 2.69 Å
Mo ×1 at 0.2032 0.6588 0.5236; neighbours 6 S at 2.45 Å
W ×1 at 0.5514 0.8411 0.9285; neighbours 6 Se at 2.54 Å
W ×1 at 0.8711 0.2604 0.6886; neighbours 6 Te at 2.69 Å, 6 W at 3.36 Å
W ×1 at 0.8659 0.3882 0.3583; neighbours 6 Te at 2.69 Å, 6 W at 3.36 Å
Se ×1 at 0.2196 0.4909 0.9699; neighbours 3 W at 2.54 Å
Se ×1 at 0.2164 0.5247 0.8869; neighbours 3 W at 2.54 Å, 1 Mg at 2.89 Å
S ×1 at 0.8713 0.3101 0.5615; neighbours 3 Mo at 2.45 Å
S ×1 at 0.8684 0.3409 0.4857; neighbours 3 Mo at 2.45 Å
Volume 386.0 Å³ per formula unit, formation energy -4.32 eV per formula unit

### Tl2Ba8Pb4Bi2O17
Space group P1 (No. 1), 33 atoms in the conventional cell
Cell: a = 6.475 Å, b = 6.572 Å, c = 15.638 Å, α = 90.87 °, β = 92.10 °, γ = 105.92 °
Ba ×1 at 0.0353 0.5122 0.8937; neighbours 6 O at 2.67–2.89 Å
Ba ×1 at 0.4880 0.0005 0.6377; neighbours 7 O at 2.63–3.51 Å
Ba ×1 at 0.5190 0.0161 0.8900; neighbours 6 O at 2.70–2.86 Å
Ba ×1 at 0.0135 0.4423 0.3950; neighbours 7 O at 2.67–3.10 Å
Ba ×1 at 0.9723 0.5158 0.6404; neighbours 6 O at 2.76–2.90 Å
Ba ×1 at 0.4852 0.0226 0.1411; neighbours 7 O at 2.56–3.35 Å
Ba ×1 at 0.4698 0.9943 0.3964; neighbours 7 O at 2.56–3.42 Å
Ba ×1 at 0.0348 0.4863 0.1431; neighbours 7 O at 2.66–3.06 Å
Tl ×1 at 0.9831 0.9941 0.5390; neighbours 4 O at 2.26–3.12 Å
Tl ×1 at 0.5751 0.5909 0.0273; neighbours 5 O at 2.03–3.05 Å
Bi ×1 at 0.0174 0.0236 0.7664; neighbours 5 O at 2.10–2.92 Å
Bi ×1 at 0.5134 0.5012 0.2592; neighbours 4 O at 2.09–2.65 Å
Pb ×1 at 0.5077 0.4960 0.7815; neighbours 3 O at 2.11–2.36 Å
Pb ×1 at 0.4967 0.4981 0.5204; neighbours 4 O at 2.20–2.94 Å
Pb ×1 at 0.0178 0.0278 0.0188; neighbours 6 O at 2.25–3.02 Å
Pb ×1 at 0.9632 0.9440 0.2710; neighbours 3 O at 2.14–2.32 Å
O ×1 at 0.6751 0.7193 0.6953; neighbours 1 Pb at 2.11 Å, 2 Ba at 2.63–2.78 Å, 1 Bi at 2.73 Å
O ×1 at 0.2035 0.8074 0.7616; neighbours 1 Bi at 2.10 Å, 4 Ba at 2.76–2.89 Å
O ×1 at 0.1587 0.1485 0.8880; neighbours 1 Bi at 2.13 Å, 1 Pb at 2.33 Å, 2 Ba at 2.70–2.72 Å
O ×1 at 0.2507 0.2146 0.4685; neighbours 1 Pb at 2.21 Å, 1 Tl at 2.26 Å, 3 Ba at 2.56–3.51 Å
O ×1 at 0.7258 0.2928 0.7675; neighbours 1 Pb at 2.21 Å, 4 Ba at 2.77–2.87 Å, 1 Bi at 2.92 Å
O ×1 at 0.7681 0.2061 0.5130; neighbours 1 Tl at 2.26 Å, 4 Ba at 2.68–2.84 Å, 1 Pb at 2.94 Å
O ×1 at 0.2337 0.2628 0.6952; neighbours 1 Bi at 2.15 Å, 1 Pb at 2.36 Å, 2 Ba at 2.80–2.85 Å, 1 Tl at 3.12 Å
O ×1 at 0.8020 0.8021 0.1406; neighbours 2 Pb at 2.32–2.63 Å, 1 Tl at 2.42 Å, 2 Ba at 2.82–2.88 Å
O ×1 at 0.2776 0.7017 0.5133; neighbours 1 Pb at 2.20 Å, 4 Ba at 2.71–2.90 Å, 1 Tl at 3.09 Å
O ×1 at 0.2070 0.7822 0.2631; neighbours 1 Pb at 2.14 Å, 4 Ba at 2.66–3.10 Å
O ×1 at 0.6090 0.5978 0.3892; neighbours 1 Bi at 2.14 Å, 1 Pb at 2.25 Å, 2 Ba at 2.98–3.06 Å
O ×1 at 0.7100 0.2974 0.2592; neighbours 1 Bi at 2.09 Å, 4 Ba at 2.66–3.11 Å
O ×1 at 0.8004 0.2427 0.0105; neighbours 1 Pb at 2.25 Å, 4 Ba at 2.70–3.03 Å, 1 Tl at 3.05 Å
O ×1 at 0.2098 0.2652 0.2650; neighbours 1 Bi at 2.15 Å, 1 Pb at 2.28 Å, 4 Ba at 2.80–3.42 Å
O ×1 at 0.3932 0.3637 0.1003; neighbours 1 Tl at 2.03 Å, 2 Ba at 2.56–2.76 Å, 1 Bi at 2.65 Å, 1 Pb at 3.02 Å
O ×1 at 0.3163 0.7497 0.0092; neighbours 1 Tl at 2.22 Å, 4 Ba at 2.67–3.06 Å, 1 Pb at 3.01 Å
O ×1 at 0.7873 0.7597 0.9391; neighbours 1 Tl at 2.09 Å, 1 Pb at 2.29 Å, 2 Ba at 2.68–2.83 Å
Volume 639.2 Å³ per formula unit, formation energy -64.55 eV per formula unit

### Ti3Si
Space group P4_2/n (No. 86), 32 atoms in the conventional cell, origin choice 2
Cell: a = 10.139 Å, c = 5.070 Å
Ti ×8 at 0.4312 0.9670 0.2451; neighbours 3 Si at 2.55–2.67 Å, 11 Ti at 2.84–3.77 Å
Ti ×8 at 0.2791 0.3916 0.9696; neighbours 4 Si at 2.59–2.65 Å, 12 Ti at 2.86–3.85 Å
Ti ×8 at 0.3322 0.8582 0.7207; neighbours 2 Si at 2.57–2.62 Å, 13 Ti at 2.76–3.85 Å
Si ×8 at 0.2921 0.4552 0.4633; neighbours 9 Ti at 2.55–2.67 Å
Volume 65.2 Å³ per formula unit, formation energy -1.99 eV per formula unit

### Sr3Ca
Space group I4/mmm (No. 139), 8 atoms in the conventional cell
Cell: a = 5.906 Å, c = 11.777 Å
Sr ×4 at 0.0000 0.5000 0.2500; neighbours 8 Sr at 4.17 Å, 4 Ca at 4.17 Å
Sr ×2 at 0.0000 0.0000 0.5000; neighbours 8 Sr at 4.17 Å, 4 Ca at 4.18 Å
Ca ×2 at 0.0000 0.0000 0.0000; neighbours 12 Sr at 4.17 Å
Volume 205.4 Å³ per formula unit, formation energy 0.04 eV per formula unit